# Bond lengths by coordination number (calculated)

Mg(II)–S: neighbours 6; average length, median 2.59 Å; average length, middle 80% 2.56–2.66 Å; crystals 17; example MgNd2S4. Ca(II)–S: neighbours 6; average length, median 2.83 Å; average length, middle 80% 2.79–2.92 Å; crystals 5; example CaMgS2. Sr(II)–S: neighbours 6; average length, median 2.92 Å; average length, middle 80% 2.91–3.00 Å; crystals 5; example SrCd4S5. Ba(II)–S: neighbours 6; average length, median 3.13 Å; average length, middle 80% 3.10–3.18 Å; crystals 4; example Ba9Nd2S12.

* * *

- Be–N: neighbours 4, average length, median 1.74 Å, average length, middle 80% 1.70–1.77 Å, crystals 12, example Be3N2
- Mg–N: neighbours 4, average length, median 2.12 Å, average length, middle 80% 2.07–2.19 Å, crystals 127, example MgGe7N10
- Ca–N: neighbours 4, average length, median 2.46 Å, average length, middle 80% 2.41–2.57 Å, crystals 128, example LiCaN
- Sr–N: neighbours 4, average length, median 2.63 Å, average length, middle 80% 2.57–2.76 Å, crystals 69, example SrMg5N4
- Ba–N: neighbours 4, average length, median 2.80 Å, average length, middle 80% 2.71–2.94 Å, crystals 28, example Ba7TiN6

* * *

bond,neighbours,"average length, median (Å)","average length, middle 80% (Å)",crystals,example
Mg–N,6,2.20,2.14–2.30,31,MgBe2N2
Ca–N,6,2.54,2.41–2.64,114,Ca7NbSi2N9
Sr–N,6,2.72,2.61–2.83,89,Sr5Zr2N6
Ba–N,6,2.89,2.80–2.99,65,Ba3MgGeN4